Crystal structure (computed, from a machine-learned potential, ±5 kJ/mol per atom)

### Ta2VMo
Space group Immm (No. 71), 8 atoms in the conventional cell
Cell: a = 3.206 Å, b = 4.588 Å, c = 8.852 Å
Ta ×4 at 0.0000 0.5000 0.7542; neighbours 4 Mo at 2.70–3.21 Å, 4 V at 2.76–3.16 Å, 6 Ta at 2.80–3.21 Å
V ×2 at 0.5000 0.5000 0.5000; neighbours 8 Ta at 2.76–3.16 Å, 4 Mo at 2.80 Å, 2 V at 3.21 Å
Mo ×2 at 0.0000 0.0000 0.5000; neighbours 8 Ta at 2.70–3.21 Å, 4 V at 2.80 Å, 2 Mo at 3.21 Å
Volume 65.1 Å³ per formula unit, formation energy -9 kJ/mol